# Polymorphs of PbZrO3 (calculated, ±7 meV/atom)

1) Pbam, 70.6 Å³ per formula unit, energy above the lowest 0 meV/atom; a = 5.869 Å, b = 11.774 Å, c = 8.171 Å
   Zr (0.760, 0.876, 0.750): 6 O at 2.04–2.19 Å
   Pb (0.305, 0.877, 0.000): 8 O at 2.47–2.97 Å
   Pb (0.296, 0.870, 0.500): 6 O at 2.39–3.05 Å
   O (0.722, 0.843, 0.000): 2 Zr at 2.09 Å, 2 Pb at 2.48–2.64 Å
   O (0.697, 0.904, 0.500): 2 Zr at 2.10 Å, 2 Pb at 2.39–2.66 Å
   O (0.967, 0.738, 0.719): 2 Zr at 2.05–2.19 Å, 3 Pb at 2.41–3.05 Å
   O (0.000, 0.500, 0.798): 2 Zr at 2.15 Å, 2 Pb at 2.47 Å
   O (0.000, 0.000, 0.771): 2 Zr at 2.04 Å, 2 Pb at 2.97 Å
2) Pnma, 69.4 Å³ per formula unit, energy above the lowest 12 meV/atom; a = 5.815 Å, b = 8.218 Å, c = 5.808 Å
   Zr (0.000, 0.000, 0.500): 6 O at 2.10 Å
   Pb (0.512, 0.250, 0.506): 9 O at 2.50–3.05 Å
   O (0.007, 0.750, 0.571): 2 Zr at 2.10 Å, 3 Pb at 2.53–3.05 Å
   O (0.286, 0.037, 0.713): 2 Zr at 2.10 Å, 3 Pb at 2.50–2.93 Å
3) R3m, 72.4 Å³ per formula unit, energy above the lowest 3 meV/atom; a = 5.871 Å, c = 7.279 Å
   Zr (0.333, 0.667, 0.156): 6 O at 2.03–2.17 Å
   Pb (0.333, 0.667, 0.602): 9 O at 2.39–3.01 Å
   O (0.648, 0.824, 0.358): 2 Zr at 2.03–2.17 Å, 3 Pb at 2.39–3.01 Å
4) R-3, 83.5 Å³ per formula unit, energy above the lowest 48 meV/atom; a = 5.529 Å, c = 18.926 Å
   Zr (0.667, 0.333, 0.169): 6 O at 2.09–2.10 Å
   Pb (0.333, 0.667, 0.283): 3 O at 2.27 Å
   O (0.331, 0.306, 0.225): 2 Zr at 2.09–2.10 Å, 1 Pb at 2.27 Å
5) Pm-3m, 70.7 Å³ per formula unit, energy above the lowest 66 meV/atom; a = 4.136 Å
   Zr (0.000, 0.000, 0.000): 6 O at 2.07 Å
   Pb (0.500, 0.500, 0.500): 12 O at 2.92 Å
   O (0.500, 0.000, 0.000): 2 Zr at 2.07 Å, 4 Pb at 2.92 Å
6) Amm2, 72.1 Å³ per formula unit, energy above the lowest 11 meV/atom; a = 4.119 Å, b = 5.861 Å, c = 5.973 Å
   Zr (0.000, 0.000, 0.508): 6 O at 2.01–2.20 Å
   Pb (0.500, 0.000, 0.948): 7 O at 2.32–3.01 Å
   O (0.000, 0.734, 0.296): 2 Zr at 2.01–2.20 Å, 2 Pb at 2.63 Å
   O (0.500, 0.000, 0.560): 2 Zr at 2.08 Å, 3 Pb at 2.32–3.01 Å


# Polymorphs of MgPb2ZrTiO6

1) Pmm2, 182.8 Å³ per formula unit, relative energy 1 meV/atom; a = 5.335 Å, b = 5.358 Å, c = 6.396 Å
   Mg: 4 O at 2.01 Å
   Zr: 5 O at 1.89–2.12 Å
   Ti: 5 O at 1.71–1.99 Å
   Pb: 4 O at 2.38–2.72 Å
   O: 0 to 1 Ti at 1.71–1.99 Å, 0 to 1 Mg at 2.01 Å, 0 to 1 Zr at 1.89–2.12 Å, 1 to 2 Pb at 2.38–2.72 Å
2) Cm, 166.1 Å³ per formula unit, relative energy 22 meV/atom; a = 10.674 Å, b = 8.020 Å, c = 3.882 Å, β = 90.2 °
   Mg: 4 O at 1.96–2.05 Å
   Zr: 6 O at 1.88–2.96 Å
   Ti: 5 O at 1.85–2.04 Å
   Pb: 6 O at 2.40–2.99 Å, 1 Pb at 2.78 Å
   O: 0 to 2 Ti at 1.85–2.04 Å, 0 to 2 Zr at 1.88–2.96 Å, 0 to 4 Pb at 2.40–2.99 Å, 0 to 2 Mg at 1.96–2.05 Å
3) Pm, 183.3 Å³ per formula unit, relative energy 0 meV/atom; a = 5.329 Å, b = 5.360 Å, c = 6.418 Å, β = 91.2 °
   Mg: 4 O at 2.01 Å
   Zr: 5 O at 1.90–2.13 Å
   Ti: 5 O at 1.71–1.99 Å
   Pb: 4 O at 2.36–2.89 Å
   O: 0 to 1 Ti at 1.71–1.99 Å, 0 to 1 Mg at 2.01 Å, 0 to 1 Zr at 1.90–2.13 Å, 1 to 2 Pb at 2.36–2.89 Å


# Pd3X, X = Zn, Cd and Hg, space group I4/mmm (No. 139) (±0.05 eV/atom)

Pd3Zn: a 3.894 Å; c 7.523 Å; volume per formula unit 57.0 Å³; X–Pd distance 2.71 Å; formation energy −0.373 eV/atom. Pd3Cd: a 3.970 Å; c 7.819 Å; volume per formula unit 61.6 Å³; X–Pd distance 2.79 Å; formation energy −0.317 eV/atom. Pd3Hg: a 3.981 Å; c 7.851 Å; volume per formula unit 62.2 Å³; X–Pd distance 2.80 Å; formation energy −0.242 eV/atom.


# Polymorphs of Pd (±7 meV/atom)

1) Fm-3m, 14.5 Å³ per formula unit, relative energy 0 meV/atom
   Pd: 12 Pd at 2.74 Å

2) Im-3m, 14.6 Å³ per formula unit, relative energy 37 meV/atom
   Pd: 14 Pd at 2.67–3.08 Å

3) P6_3/mmc, 14.6 Å³ per formula unit, relative energy 27 meV/atom
   Pd: 12 Pd at 2.72–2.76 Å


# MPd3, M = V, Mn, Co, Ni and Zn, space group P6_3/mmc (No. 194) (±0.05 eV per atom)

- VPd3: a 5.422 Å, c 4.443 Å, volume per formula unit 56.5 Å³, M–Pd distance 2.71 Å, formation energy from the elements -1.23 eV per formula unit
- MnPd3: a 5.500 Å, c 4.470 Å, volume per formula unit 58.6 Å³, M–Pd distance 2.74 Å, formation energy from the elements -1.40 eV per formula unit
- CoPd3: a 5.408 Å, c 4.401 Å, volume per formula unit 55.7 Å³, M–Pd distance 2.69 Å, formation energy from the elements -0.10 eV per formula unit
- NiPd3: a 5.376 Å, c 4.415 Å, volume per formula unit 55.2 Å³, M–Pd distance 2.69 Å, formation energy from the elements 0.01 eV per formula unit
- ZnPd3: a 5.452 Å, c 4.433 Å, volume per formula unit 57.1 Å³, M–Pd distance 2.71 Å, formation energy from the elements -1.43 eV per formula unit


# Formation energy in kcal/mol of APdX, P6_3/mmc (±1.2 kcal/mol per atom)

A \ X  P    As   Sb
La          -96  -88
Ce     -97  -95  -87
Pr     -96  -95  -87
Nd     -96  -94  -86
Sm     -95       -85


# Crystal structures (±0.05 eV per atom)

### Pd3Zn
Space group Pm-3m (No. 221), 4 atoms in the conventional cell
Cell: a = 3.846 Å
Zn ×1 at 0.0000 0.0000 0.0000
Pd ×3 at 0.0000 0.5000 0.5000
Volume 56.9 Å³ per formula unit, formation energy -1.41 eV per formula unit
Same arrangement of atoms: Li3Cr, Ni3Bi, Ba3Sb, Tb3Y

### ZrPd2Zn
Space group Fm-3m (No. 225), 16 atoms in the conventional cell
Cell: a = 6.357 Å
Zr ×4 at 0.0000 0.5000 0.0000
Zn ×4 at 0.0000 0.0000 0.0000
Pd ×8 at 0.2500 0.7500 0.7500
Volume 64.2 Å³ per formula unit, formation energy -2.79 eV per formula unit
Same arrangement of atoms: NbCo2Sn, LiMgPd2, MnTc2Ge, V2CrRe

### Zr3Pd4
Space group R-3 (No. 148), 42 atoms in the conventional cell
Cell: a = 12.452 Å, c = 5.514 Å
Zr ×18 at 0.3765 0.8837 0.8906
Pd ×18 at 0.2146 0.9467 0.7098
Pd ×3 at 0.3333 0.6667 0.1667
Pd ×3 at 0.3333 0.6667 0.6667
Volume 123.4 Å³ per formula unit, formation energy -5.14 eV per formula unit
Same arrangement of atoms: Ti3Ni4

### Zr9Pd11
Space group I4/m (No. 87), 40 atoms in the conventional cell
Cell: a = 10.302 Å, c = 6.775 Å
Zr ×8 at 0.9153 0.2564 0.5000
Zr ×8 at 0.0939 0.6906 0.0000
Zr ×2 at 0.5000 0.5000 0.5000
Pd ×16 at 0.7228 0.3859 0.2883
Pd ×4 at 0.0000 0.5000 0.2500
Pd ×2 at 0.5000 0.5000 0.0000
Volume 359.5 Å³ per formula unit, formation energy -13.47 eV per formula unit

### ZrPd
Space group Cmcm (No. 63), 8 atoms in the conventional cell
Cell: a = 3.308 Å, b = 10.326 Å, c = 4.348 Å
Zr ×4 at 0.0000 0.6420 0.7500
Pd ×4 at 0.0000 0.9124 0.7500
Volume 37.1 Å³ per formula unit, formation energy -1.37 eV per formula unit

### ZrPd
Space group Pm-3m (No. 221), 2 atoms in the conventional cell
Cell: a = 3.313 Å
Zr ×1 at 0.0000 0.0000 0.0000
Pd ×1 at 0.5000 0.5000 0.5000
Volume 36.4 Å³ per formula unit, formation energy -1.21 eV per formula unit
Same arrangement of atoms: NbCo, PuRu, PdIn, DyTh


# TPd2, T = Ti, Zr and Hf, space group I4/mmm (No. 139) (±5 kJ/mol per atom)

compound	a (Å)	c (Å)	volume per formula unit (Å³)	formation energy from the elements (kJ/mol)
TiPd2	3.234	8.581	44.9	-191
ZrPd2	3.414	8.612	50.2	-237
HfPd2	3.382	8.621	49.3	-253